Crystal structures (calculated, from a machine-learned potential, ±3 kJ/mol per atom)

### Co3Fe2O10
Space group Pm (No. 6), 30 atoms in the conventional cell
Cell: a = 4.660 Å, b = 2.807 Å, c = 22.796 Å, β = 92.25 °
Fe ×1 at 0.4875 0.5000 0.5013
Fe ×1 at 0.1006 0.5000 0.3016
Fe ×1 at 0.9038 0.0000 0.1997
Fe ×1 at 0.7091 0.5000 0.0975
Co ×1 at 0.3104 0.5000 0.8986
Co ×1 at 0.1011 0.0000 0.7998
Co ×1 at 0.8921 0.5000 0.7009
Co ×1 at 0.6858 0.0000 0.6018
Co ×1 at 0.2926 0.0000 0.4011
Co ×1 at 0.5169 0.0000 0.9976
O ×1 at 0.6309 0.5000 0.9507
O ×1 at 0.1978 0.0000 0.9470
O ×1 at 0.9873 0.5000 0.8478
O ×1 at 0.4242 0.0000 0.8509
O ×1 at 0.2150 0.5000 0.7518
O ×1 at 0.7784 0.0000 0.7487
O ×1 at 0.5714 0.5000 0.6489
O ×1 at 0.8041 0.5000 0.5530
O ×1 at 0.0048 0.0000 0.6526
O ×1 at 0.3603 0.0000 0.5481
O ×1 at 0.6140 0.0000 0.4538
O ×1 at 0.1735 0.5000 0.4489
O ×1 at 0.4121 0.5000 0.3526
O ×1 at 0.9702 0.0000 0.3477
O ×1 at 0.7775 0.5000 0.2470
O ×1 at 0.2233 0.0000 0.2529
O ×1 at 0.0308 0.5000 0.1526
O ×1 at 0.5857 0.0000 0.1463
O ×1 at 0.8413 0.0000 0.0520
O ×1 at 0.3975 0.5000 0.0469
Volume 149.0 Å³ per formula unit, formation energy -1468 kJ/mol

---

### Co7Fe3O20
Space group P2/m (No. 10), 30 atoms in the conventional cell
Cell: a = 5.437 Å, b = 2.806 Å, c = 19.564 Å, β = 95.41 °
Fe ×2 at 0.8994 0.0000 0.3000
Fe ×1 at 0.5000 0.0000 0.5000
Co ×2 at 0.5969 0.5000 0.1998
Co ×2 at 0.2006 0.5000 0.4000
Co ×2 at 0.7018 0.0000 0.9001
Co ×1 at 0.0000 0.5000 0.0000
O ×2 at 0.3717 0.0000 0.1953
O ×2 at 0.5270 0.5000 0.1056
O ×2 at 0.1302 0.5000 0.3036
O ×2 at 0.8297 0.0000 0.2054
O ×2 at 0.6703 0.5000 0.2973
O ×2 at 0.4310 0.0000 0.4055
O ×2 at 0.9706 0.0000 0.3945
O ×2 at 0.2696 0.5000 0.4964
O ×2 at 0.7718 0.0000 0.9952
O ×2 at 0.9296 0.5000 0.9048
Volume 297.1 Å³ per formula unit, formation energy -2874 kJ/mol

---

### CoFe2O6
Space group P321 (No. 150), 27 atoms in the conventional cell
Cell: a = 8.148 Å, c = 4.261 Å
Fe ×3 at 0.3552 0.3552 0.5000
Fe ×3 at 0.6874 0.6874 0.0000
Co ×2 at 0.6667 0.3333 0.0059
Co ×1 at 0.0000 0.0000 0.5000
O ×6 at 0.2181 0.1137 0.2594
O ×6 at 0.4455 0.2190 0.7729
O ×6 at 0.5770 0.4619 0.2390
Volume 81.7 Å³ per formula unit, formation energy -1007 kJ/mol
Same arrangement of atoms: SrCa2I6, Li2GeF6

---

### Co5Fe3O16
Space group Cm (No. 8), 48 atoms in the conventional cell
Cell: a = 9.587 Å, b = 5.550 Å, c = 8.469 Å, β = 90.03 °
Fe ×2 at 0.6663 0.5000 0.7884
Fe ×4 at 0.0835 0.7499 0.2892
Co ×4 at 0.9154 0.7486 0.7924
Co ×2 at 0.8361 0.5000 0.5147
Co ×2 at 0.3323 0.5000 0.2919
Co ×2 at 0.1684 0.5000 0.0124
O ×4 at 0.9192 0.7499 0.4000
O ×2 at 0.9794 0.5000 0.6626
O ×2 at 0.8290 0.5000 0.9048
O ×2 at 0.5011 0.5000 0.6784
O ×2 at 0.5006 0.5000 0.1767
O ×4 at 0.7597 0.7198 0.6578
O ×2 at 0.3335 0.5000 0.8977
O ×2 at 0.6675 0.5000 0.3997
O ×4 at 0.2397 0.7202 0.1595
O ×2 at 0.1637 0.5000 0.4040
O ×4 at 0.0840 0.7502 0.8994
O ×2 at 0.0191 0.5000 0.1564
Volume 225.3 Å³ per formula unit, formation energy -2439 kJ/mol

---

### Co9FeO20
Space group P-1 (No. 2), 30 atoms in the conventional cell
Cell: a = 4.850 Å, b = 7.413 Å, c = 8.843 Å, α = 79.60 °, β = 85.08 °, γ = 70.92 °
Fe ×1 at 0.5000 0.5000 0.5000
Co ×2 at 0.8996 0.7007 0.5000
Co ×2 at 0.6000 0.8001 0.9998
Co ×2 at 0.2996 0.9009 0.5000
Co ×1 at 0.0000 0.0000 0.0000
Co ×2 at 0.8001 0.4000 0.0000
O ×2 at 0.2285 0.6764 0.6090
O ×2 at 0.9274 0.7782 0.1073
O ×2 at 0.2724 0.8220 0.8925
O ×2 at 0.5728 0.7208 0.3910
O ×2 at 0.3275 0.9780 0.1074
O ×2 at 0.9716 0.9215 0.3937
O ×2 at 0.6286 0.8782 0.6063
O ×2 at 0.1275 0.3781 0.1075
O ×2 at 0.4726 0.4218 0.8928
O ×2 at 0.8241 0.4779 0.6086
Volume 295.4 Å³ per formula unit, formation energy -2695 kJ/mol

---

### Co2FeO6
Space group Cmce (No. 64), 36 atoms in the conventional cell
Cell: a = 8.424 Å, b = 4.845 Å, c = 8.815 Å
Fe ×4 at 0.5000 0.5000 0.0000
Co ×8 at 0.6667 0.0000 0.0000
O ×8 at 0.5000 0.3319 0.6068
O ×16 at 0.6659 0.3344 0.8932
Volume 89.9 Å³ per formula unit, formation energy -878 kJ/mol

---

### CoFeO2
Space group P6_3/mmc (No. 194), 8 atoms in the conventional cell
Cell: a = 3.002 Å, c = 11.519 Å
Fe ×2 at 0.0000 0.0000 0.0000
Co ×2 at 0.6667 0.3333 0.7500
O ×4 at 0.6667 0.3333 0.9093
Volume 44.9 Å³ per formula unit, formation energy -464 kJ/mol
Same arrangement of atoms: TlAuO2, CuFeO2, AgInO2, CuAlO2

---

### CoFe2P3O12
Space group R-3c (No. 167), 108 atoms in the conventional cell
Cell: a = 8.511 Å, c = 19.895 Å
Fe ×12 at 0.3333 0.6667 0.3123
Co ×6 at 0.6667 0.3333 0.3333
P ×18 at 0.7014 0.7014 0.2500
O ×36 at 0.5258 0.6538 0.9790
O ×36 at 0.6756 0.5092 0.2620
Volume 208.0 Å³ per formula unit, formation energy -3596 kJ/mol
Same arrangement of atoms: NiFe2P3O12, CrFe2P3O12